Solid-state reactions, energies at 0 K (calculated, machine-learned potential)

6 AgBr + Ca3N2 ⟶ 2 Ag3N + 3 CaBr2
Formation energies (kcal/mol): AgBr -22.45; Ca3N2 -97.22; Ag3N 76.16; CaBr2 -160.57.
ΔE = 2×(76.16) + 3×(-160.57) − 6×(-22.45) − 1×(-97.22) ≈ -97 ± 13 kcal/mol

ZrO2 + HfSe2 ⟶ ZrSe2 + HfO2
Formation energies (kcal/mol): ZrO2 -263; HfSe2 -106; ZrSe2 -105; HfO2 -268.
ΔE = 1×(-105) + 1×(-268) − 1×(-263) − 1×(-106) = -4 ± 4 kcal/mol

---

Mixtures of solids and their lowest-energy products at 0 K

AgBr + TlBr3: no products of lower energy found
ReSe2 + SnSe: no products of lower energy found
LiCl + Ce: no products of lower energy found

---

Solid-state reactions, energies at 0 K

6 AgBr + Lu2Te3 ⟶ 3 Ag2Te + 2 LuBr3   -311 ± 50 kJ/mol
4 AlCl3 + Hf3N4 ⟶ 4 AlN + 3 HfCl4   -234 ± 80 kJ/mol
Sr3N2 + Y2Se3 ⟶ 3 SrSe + 2 YN   -777 ± 30 kJ/mol
6 ZnF2 + Hf3N4 ⟶ 2 Zn3N2 + 3 HfF4   -43 ± 80 kJ/mol
3 SrS + 2 LuN ⟶ Sr3N2 + Lu2S3   798 ± 30 kJ/mol
3 Na2S + 2 LuBr3 ⟶ 6 NaBr + Lu2S3   -607 ± 40 kJ/mol
2 Rb2O + HfSe2 ⟶ 2 Rb2Se + HfO2   -753 ± 30 kJ/mol
Li3N + GdBr3 ⟶ 3 LiBr + GdN   -393 ± 30 kJ/mol
3 CdCl2 + Nd2Se3 ⟶ 3 CdSe + 2 NdCl3   -264 ± 40 kJ/mol
2 Li3N + 3 SrSe ⟶ 3 Li2Se + Sr3N2   166 ± 50 kJ/mol

---

AgBr polymorphs (±1.3 kJ/mol)

A) Fm-3m, 46.7 Å³ per formula unit, energy above the lowest 0.0 kJ/mol
   Ag: 6 Br at 2.86 Å
   Br: 6 Ag at 2.86 Å

B) F-43m, 58.9 Å³ per formula unit, energy above the lowest 7.7 kJ/mol
   Ag: 4 Br at 2.67 Å
   Br: 4 Ag at 2.67 Å

C) Pm-3m, 43.6 Å³ per formula unit, energy above the lowest 35.4 kJ/mol
   Ag: 8 Br at 3.05 Å
   Br: 8 Ag at 3.05 Å